## Crystal structures (calculated, from a machine-learned potential, ±1.2 kcal/mol per atom)

TbGe5
Space group Immm (No. 71), 12 atoms in the conventional cell
Cell: a = 3.953 Å, b = 6.049 Å, c = 9.742 Å
Tb ×2 at 0.0000 0.0000 0.0000; neighbours 14 Ge at 3.02–3.47 Å, 2 Tb at 3.95 Å
Ge ×8 at 0.0000 0.7899 0.6682; neighbours 5 Ge at 2.54–2.86 Å, 3 Tb at 3.11–3.47 Å
Ge ×2 at 0.0000 0.5000 0.0000; neighbours 8 Ge at 2.86 Å, 2 Tb at 3.02 Å
Volume 116.5 Å³ per formula unit, formation energy −33 kcal/mol

---

AgW3Br7
Space group P2_1/c (No. 14), 44 atoms in the conventional cell
Cell: a = 9.337 Å, b = 15.346 Å, c = 9.436 Å, β = 117.29 °
Ag ×4 at 0.0740 0.7097 0.9050; neighbours 4 Br at 2.59–3.35 Å
W ×4 at 0.3436 0.9394 0.0292; neighbours 5 Br at 2.61–2.63 Å, 4 W at 2.62 Å
W ×4 at 0.5910 0.4631 0.7107; neighbours 5 Br at 2.61 Å, 4 W at 2.62 Å
W ×4 at 0.6318 0.9019 0.0619; neighbours 5 Br at 2.62 Å, 4 W at 2.63 Å
Br ×4 at 0.3036 0.4263 0.6773; neighbours 3 W at 2.61 Å
Br ×4 at 0.1943 0.2593 0.3543; neighbours 1 Ag at 2.62 Å, 1 W at 2.62 Å
Br ×4 at 0.2846 0.9151 0.4908; neighbours 1 Ag at 2.59 Å, 1 W at 2.61 Å
Br ×4 at 0.1220 0.8563 0.0700; neighbours 1 W at 2.61 Å, 1 Ag at 2.65 Å
Br ×4 at 0.5664 0.6207 0.8012; neighbours 3 W at 2.61 Å
Br ×4 at 0.3837 0.8051 0.8785; neighbours 3 W at 2.61 Å, 1 Ag at 3.35 Å
Br ×4 at 0.8790 0.4998 0.7432; neighbours 3 W at 2.62 Å
Volume 300.4 Å³ per formula unit, formation energy −134 kcal/mol

---

Na2ZrSi6O15
Space group Cmce (No. 64), 192 atoms in the conventional cell
Cell: a = 14.029 Å, b = 14.468 Å, c = 14.348 Å
Na ×8 at 0.7500 0.7605 0.2500; neighbours 7 O at 2.30–2.81 Å
Na ×8 at 0.0000 0.7361 0.9682; neighbours 5 O at 2.29–2.80 Å
Zr ×8 at 0.2500 0.2500 0.0000; neighbours 6 O at 2.05–2.10 Å
Si ×16 at 0.1115 0.1216 0.1650; neighbours 4 O at 1.59–1.63 Å
Si ×16 at 0.6096 0.9020 0.8793; neighbours 4 O at 1.59–1.64 Å
Si ×16 at 0.7679 0.9503 0.1419; neighbours 4 O at 1.58–1.63 Å
O ×16 at 0.6758 0.0080 0.1074; neighbours 2 Si at 1.61 Å
O ×16 at 0.1307 0.1407 0.2753; neighbours 2 Si at 1.63 Å, 1 Na at 2.44 Å
O ×8 at 0.7500 0.9193 0.2500; neighbours 2 Si at 1.63 Å, 1 Na at 2.30 Å
O ×16 at 0.7857 0.8585 0.0849; neighbours 1 Si at 1.58 Å, 1 Zr at 2.05 Å, 1 Na at 2.81 Å
O ×8 at 0.0000 0.4366 0.8825; neighbours 2 Si at 1.62 Å
O ×16 at 0.8301 0.8012 0.8896; neighbours 1 Si at 1.59 Å, 1 Zr at 2.08 Å, 2 Na at 2.47–2.80 Å
O ×16 at 0.8607 0.9829 0.8607; neighbours 2 Si at 1.60–1.62 Å
O ×8 at 0.0000 0.8619 0.8595; neighbours 2 Si at 1.62 Å, 1 Na at 2.40 Å
O ×16 at 0.1291 0.3226 0.9539; neighbours 1 Si at 1.59 Å, 1 Zr at 2.10 Å, 1 Na at 2.29 Å
Volume 364.0 Å³ per formula unit, formation energy −1740 kcal/mol

---

Na2MoTe4O12
Space group C2/c (No. 15), 76 atoms in the conventional cell
Cell: a = 17.281 Å, b = 5.784 Å, c = 11.178 Å, β = 104.36 °
Na ×8 at 0.2111 0.7684 0.7654; neighbours 7 O at 2.33–2.70 Å
Te ×8 at 0.4036 0.7224 0.9060; neighbours 3 O at 1.84–1.94 Å
Te ×8 at 0.3443 0.8229 0.5668; neighbours 5 O at 1.86–2.38 Å
Mo ×4 at 0.5000 0.1590 0.7500; neighbours 6 O at 1.73–2.16 Å
O ×8 at 0.1101 0.5980 0.8392; neighbours 1 Mo at 1.95 Å, 1 Te at 1.96 Å, 1 Na at 2.33 Å
O ×8 at 0.2434 0.9235 0.5750; neighbours 2 Te at 1.86–2.38 Å, 2 Na at 2.50–2.66 Å
O ×8 at 0.3373 0.9914 0.9103; neighbours 2 Te at 1.94–2.03 Å, 2 Na at 2.51–2.70 Å
O ×8 at 0.3415 0.6484 0.7494; neighbours 2 Te at 1.86–2.29 Å, 2 Na at 2.37–2.41 Å
O ×8 at 0.4880 0.8712 0.8666; neighbours 1 Te at 1.84 Å, 1 Mo at 2.16 Å
O ×8 at 0.0247 0.8451 0.6438; neighbours 1 Mo at 1.73 Å
Volume 270.6 Å³ per formula unit, formation energy −670 kcal/mol

---

CuH20N2S2O14
Space group P2_1/c (No. 14), 78 atoms in the conventional cell
Cell: a = 6.036 Å, b = 12.638 Å, c = 9.352 Å, β = 107.11 °
Cu ×2 at 0.0000 0.5000 0.5000; neighbours 6 O at 1.96–2.30 Å
H ×4 at 0.7683 0.1536 0.4577; neighbours 1 N at 1.03 Å
H ×4 at 0.5764 0.1937 0.2946; neighbours 1 N at 1.03 Å
H ×4 at 0.4864 0.1210 0.4163; neighbours 1 N at 1.03 Å
H ×4 at 0.6505 0.0662 0.3215; neighbours 1 N at 1.03 Å
H ×4 at 0.6710 0.4060 0.3051; neighbours 1 O at 0.98 Å
H ×4 at 0.9022 0.3740 0.2693; neighbours 1 O at 0.98 Å
H ×4 at 0.0458 0.3968 0.7843; neighbours 1 O at 0.97 Å
H ×4 at 0.9695 0.3143 0.6576; neighbours 1 O at 0.97 Å
H ×4 at 0.6677 0.5634 0.5849; neighbours 1 O at 0.98 Å
H ×4 at 0.6837 0.6398 0.4562; neighbours 1 O at 0.98 Å
S ×4 at 0.2512 0.3563 0.1134; neighbours 4 O at 1.47–1.48 Å
N ×4 at 0.6219 0.1346 0.3728; neighbours 4 H at 1.03 Å
O ×4 at 0.3943 0.2610 0.1198; neighbours 1 S at 1.47 Å
O ×4 at 0.2262 0.4131 0.9726; neighbours 1 S at 1.47 Å
O ×4 at 0.3705 0.4263 0.2399; neighbours 1 S at 1.48 Å
O ×4 at 0.0208 0.3269 0.1266; neighbours 1 S at 1.48 Å
O ×4 at 0.8360 0.3909 0.3501; neighbours 2 H at 0.98 Å, 1 Cu at 2.01 Å
O ×4 at 0.9490 0.3877 0.6816; neighbours 2 H at 0.97 Å, 1 Cu at 2.30 Å
O ×4 at 0.7017 0.5657 0.4888; neighbours 2 H at 0.98 Å, 1 Cu at 1.96 Å
Volume 340.9 Å³ per formula unit, formation energy −982 kcal/mol

---

Li7Co3Mn2O12
Space group Pm (No. 6), 24 atoms in the conventional cell
Cell: a = 7.941 Å, b = 2.827 Å, c = 9.491 Å, β = 113.71 °
Li ×1 at 0.8647 0.0000 0.6801; neighbours 6 O at 1.89–2.24 Å
Li ×1 at 0.3246 0.5000 0.1571; neighbours 6 O at 1.92–2.19 Å
Li ×1 at 0.0226 0.5000 0.5259; neighbours 6 O at 1.86–2.33 Å
Li ×1 at 0.4655 0.0000 0.9691; neighbours 6 O at 1.96–2.36 Å
Li ×1 at 0.1693 0.0000 0.3467; neighbours 6 O at 2.03–2.19 Å
Li ×1 at 0.6576 0.5000 0.8276; neighbours 6 O at 1.92–2.18 Å
Li ×1 at 0.1655 0.5000 0.8199; neighbours 6 O at 1.96–2.17 Å
Mn ×1 at 0.0061 0.0000 0.9989; neighbours 6 O at 1.77–2.01 Å
Mn ×1 at 0.6676 0.0000 0.3343; neighbours 6 O at 1.89–1.92 Å
Co ×1 at 0.5030 0.5000 0.5024; neighbours 6 O at 1.88–1.95 Å
Co ×1 at 0.3314 0.0000 0.6675; neighbours 6 O at 1.87–1.98 Å
Co ×1 at 0.8286 0.5000 0.1645; neighbours 6 O at 1.89–1.93 Å
O ×1 at 0.9210 0.5000 0.8550; neighbours 2 Mn at 1.89 Å, 4 Li at 2.00–2.10 Å
O ×1 at 0.4372 0.0000 0.3493; neighbours 1 Mn at 1.89 Å, 2 Co at 1.94 Å, 3 Li at 2.12–2.19 Å
O ×1 at 0.0940 0.0000 0.6644; neighbours 5 Li at 1.86–1.96 Å, 1 Co at 1.87 Å
O ×1 at 0.5964 0.5000 0.1851; neighbours 2 Mn at 1.92 Å, 1 Co at 1.93 Å, 3 Li at 2.07–2.36 Å
O ×1 at 0.2719 0.5000 0.5126; neighbours 3 Co at 1.88–1.95 Å, 3 Li at 2.03 Å
O ×1 at 0.7634 0.0000 0.0187; neighbours 2 Co at 1.90 Å, 1 Mn at 2.01 Å, 3 Li at 2.18–2.22 Å
O ×1 at 0.7381 0.5000 0.4822; neighbours 2 Mn at 1.91 Å, 1 Co at 1.95 Å, 3 Li at 2.13–2.24 Å
O ×1 at 0.2330 0.0000 0.0083; neighbours 1 Mn at 1.77 Å, 5 Li at 1.92–2.17 Å
O ×1 at 0.8955 0.0000 0.3146; neighbours 1 Mn at 1.89 Å, 2 Co at 1.92 Å, 3 Li at 2.07–2.33 Å
O ×1 at 0.4104 0.5000 0.8144; neighbours 2 Co at 1.91 Å, 4 Li at 1.92–1.97 Å
O ×1 at 0.0617 0.5000 0.1540; neighbours 1 Co at 1.89 Å, 2 Mn at 1.96 Å, 3 Li at 2.08–2.19 Å
O ×1 at 0.5708 0.0000 0.6475; neighbours 3 Co at 1.89–1.98 Å, 3 Li at 2.11–2.23 Å
Volume 195.1 Å³ per formula unit, formation energy −1062 kcal/mol